Crystal structures of CaSnO2 (computed, ±0.6 kcal/mol)

1) C2/m, 61.8 Å³ per formula unit, relative energy 1.6 kcal/mol; a = 16.539 Å, b = 3.196 Å, c = 9.474 Å, β = 99.4 °
   Ca: 5 to 7 O at 2.28–2.94 Å
   Sn: 2 to 4 O at 2.05–2.19 Å
   O: 0 to 2 Sn at 2.05–2.19 Å, 2 to 5 Ca at 2.28–2.94 Å

2) C2/m, 79.1 Å³ per formula unit, relative energy 7.9 kcal/mol; a = 17.321 Å, b = 3.529 Å, c = 10.372 Å, β = 92.9 °
   Ca: 4 O at 2.17–2.45 Å
   Sn: 3 O at 1.96–2.19 Å
   O: 0 to 3 Sn at 1.96–2.19 Å, 0 to 4 Ca at 2.17–2.45 Å

3) P1, 76.1 Å³ per formula unit, relative energy 7.6 kcal/mol; a = 3.438 Å, b = 8.826 Å, c = 10.150 Å, α = 90.1 °, β = 94.5 °, γ = 97.5 °
   Ca: 4 to 5 O at 2.19–2.58 Å
   Sn: 3 O at 1.96–2.27 Å
   O: 0 to 3 Sn at 1.96–2.27 Å, 1 to 4 Ca at 2.19–2.58 Å

4) Cm, 62.4 Å³ per formula unit, relative energy 0.0 kcal/mol; a = 17.728 Å, b = 3.207 Å, c = 11.325 Å, β = 129.2 °
   Ca: 5 to 7 O at 2.25–3.09 Å
   Sn: 2 to 6 O at 2.00–2.28 Å
   O: 1 to 3 Sn at 2.00–2.28 Å, 2 to 4 Ca at 2.25–3.09 Å

Relaxed crystal structures (±0.05 eV per atom)

### CaSnS3O12
Space group R3c (No. 161), 102 atoms in the conventional cell
Cell: a = 8.670 Å, c = 23.293 Å
Ca ×6 at 0.3333 0.6667 0.0303; neighbours 6 O at 2.30–2.32 Å
Sn ×6 at 0.3333 0.6667 0.3208; neighbours 6 O at 2.02 Å
S ×18 at 0.2532 0.9502 0.2500; neighbours 4 O at 1.43–1.51 Å
O ×18 at 0.2053 0.0274 0.2962; neighbours 1 S at 1.43 Å, 1 Ca at 2.30 Å
O ×18 at 0.4406 0.2286 0.0345; neighbours 1 S at 1.51 Å, 1 Sn at 2.02 Å
O ×18 at 0.3020 0.3998 0.0627; neighbours 1 S at 1.44 Å, 1 Ca at 2.32 Å
O ×18 at 0.2289 0.7733 0.2672; neighbours 1 S at 1.49 Å, 1 Sn at 2.02 Å
Volume 252.7 Å³ per formula unit, formation energy -32.25 eV per formula unit
Same arrangement of atoms: CaTiS3O12, CaZrS3O12, CaHfS3O12

### SmCoP
Space group P4/nmm (No. 129), 6 atoms in the conventional cell, origin choice 2
Cell: a = 3.900 Å, c = 6.654 Å
Sm ×2 at 0.7500 0.7500 0.3258; neighbours 6 P at 2.90–3.45 Å, 4 Co at 2.92 Å, 8 Sm at 3.60–3.90 Å
Co ×2 at 0.7500 0.2500 0.0000; neighbours 4 P at 2.33 Å, 4 Co at 2.76 Å, 4 Sm at 2.92 Å
P ×2 at 0.7500 0.7500 0.8076; neighbours 4 Co at 2.33 Å, 6 Sm at 2.90–3.45 Å
Volume 50.6 Å³ per formula unit, formation energy -3.17 eV per formula unit
Same arrangement of atoms: CsMnBi, PrFeSi, TbCoSi, LaMnGe

### Rb2TcI6
Space group Fm-3m (No. 225), 36 atoms in the conventional cell
Cell: a = 11.173 Å
Rb ×8 at 0.2500 0.2500 0.2500; neighbours 12 I at 3.95 Å
Tc ×4 at 0.5000 0.5000 0.0000; neighbours 6 I at 2.72 Å
I ×24 at 0.2435 0.0000 0.0000; neighbours 1 Tc at 2.72 Å, 4 Rb at 3.95 Å
Volume 348.7 Å³ per formula unit, formation energy -7.85 eV per formula unit
Same arrangement of atoms: Cs2HfCl6, Rb2SeCl6, Cs2PtBr6, Cs2PdBr6

### Na10Mg3Zr5Si6S6O48
Space group P1 (No. 1), 234 atoms in the conventional cell
Cell: a = 8.916 Å, b = 15.466 Å, c = 22.226 Å, α = 89.64 °, β = 89.66 °, γ = 89.77 °
Na: neighbours 5 to 8 O at 2.21–3.04 Å
Mg: neighbours 5 to 6 O at 1.89–2.56 Å
Zr: neighbours 6 to 7 O at 1.93–2.57 Å
Si: neighbours 4 O at 1.58–1.68 Å
S: neighbours 4 O at 1.43–1.51 Å
O: neighbours 0 to 1 Si at 1.58–1.68 Å, 0 to 1 Zr at 1.93–2.57 Å, 0 to 3 Na at 2.21–3.04 Å, 0 to 1 S at 1.43–1.51 Å, 0 to 1 Mg at 1.89–2.56 Å
Volume 1021.5 Å³ per formula unit, formation energy -205.27 eV per formula unit

### Ca2CoRhO6
Space group C2 (No. 5), 40 atoms in the conventional cell
Cell: a = 8.886 Å, b = 9.159 Å, c = 6.236 Å, β = 95.29 °
Ca ×2 at 0.5000 0.3785 0.5000; neighbours 8 O at 2.35–2.64 Å
Ca ×4 at 0.3195 0.9416 0.8722; neighbours 8 O at 2.33–2.74 Å
Ca ×2 at 0.5000 0.6182 0.0000; neighbours 8 O at 2.33–2.64 Å
Co ×2 at 0.5000 0.7546 0.5000; neighbours 6 O at 1.98–2.15 Å, 2 Rh at 2.55 Å
Co ×2 at 0.5000 0.2504 0.0000; neighbours 6 O at 1.84–2.00 Å
Rh ×4 at 0.7483 0.7515 0.7395; neighbours 6 O at 1.87–2.01 Å, 1 Co at 2.55 Å
O ×4 at 0.2853 0.2034 0.0430; neighbours 1 Rh at 1.94 Å, 1 Co at 2.00 Å, 3 Ca at 2.45–2.65 Å
O ×4 at 0.2740 0.8082 0.5502; neighbours 1 Rh at 1.87 Å, 1 Co at 2.12 Å, 2 Ca at 2.35–2.51 Å
O ×4 at 0.5483 0.8417 0.7879; neighbours 1 Co at 1.98 Å, 1 Rh at 2.01 Å, 3 Ca at 2.33–2.50 Å
O ×4 at 0.8931 0.9078 0.8412; neighbours 1 Co at 1.95 Å, 1 Rh at 1.99 Å, 3 Ca at 2.33–2.74 Å
O ×4 at 0.1159 0.0811 0.6779; neighbours 1 Rh at 1.97 Å, 1 Co at 2.15 Å, 3 Ca at 2.35–2.44 Å
O ×4 at 0.4462 0.1534 0.7467; neighbours 1 Co at 1.84 Å, 1 Rh at 1.97 Å, 2 Ca at 2.41–2.64 Å
Volume 126.3 Å³ per formula unit, formation energy -17.12 eV per formula unit

### NiReN2
Space group Cmcm (No. 63), 16 atoms in the conventional cell
Cell: a = 2.761 Å, b = 4.958 Å, c = 11.248 Å
Re ×4 at 0.0000 0.3527 0.2500; neighbours 6 N at 2.06 Å, 6 Re at 2.76–2.84 Å
Ni ×4 at 0.5000 0.0000 0.0000; neighbours 4 N at 2.07 Å
N ×8 at 0.5000 0.4740 0.6369; neighbours 3 Re at 2.06 Å, 2 Ni at 2.07 Å
Volume 38.5 Å³ per formula unit, formation energy 0.84 eV per formula unit